Crystal structures of BiTaO5 (calculated, ±7 meV/atom)

a) P2_1/c, 100.3 Å³ per formula unit, relative energy 81 meV/atom; a = 5.446 Å, b = 9.486 Å, c = 9.013 Å, β = 120.5 °
   Ta (0.244, 0.407, 0.490): 6 O at 1.83–2.16 Å
   Bi (0.537, 0.903, 0.374): 6 O at 1.98–2.24 Å
   O (0.590, 0.951, 0.148): 2 Ta at 1.93–2.16 Å, 1 Bi at 2.24 Å
   O (0.141, 0.995, 0.156): 2 Ta at 2.01–2.07 Å, 1 Bi at 2.22 Å
   O (0.450, 0.796, 0.802): 1 Bi at 1.98 Å, 1 Ta at 2.05 Å
   O (0.712, 0.419, 0.005): 2 Bi at 2.00–2.14 Å
   O (0.877, 0.726, 0.076): 1 Ta at 1.83 Å, 1 Bi at 2.20 Å
b) Pbca, 99.4 Å³ per formula unit, relative energy 0 meV/atom; a = 5.405 Å, b = 15.391 Å, c = 9.559 Å
   Ta (0.007, 0.886, 0.831): 6 O at 1.88–2.15 Å
   Bi (0.202, 0.314, 0.370): 6 O at 2.03–2.17 Å
   O (0.740, 0.798, 0.764): 2 Ta at 2.06–2.08 Å, 1 Bi at 2.16 Å
   O (0.169, 0.418, 0.508): 1 Ta at 1.88 Å, 1 Bi at 2.08 Å
   O (0.514, 0.368, 0.291): 2 Bi at 2.03 Å
   O (0.805, 0.949, 0.699): 2 Ta at 1.91–1.93 Å
   O (0.083, 0.716, 0.479): 1 Ta at 2.15 Å, 2 Bi at 2.16 Å